## Relaxed crystal structure (calculated, ±0.03 eV/atom)

### Li3Mn3FeO8
Space group P1 (No. 1), 30 atoms in the conventional cell
Cell: a = 5.645 Å, b = 5.825 Å, c = 9.395 Å, α = 89.48 °, β = 89.84 °, γ = 61.07 °
Li ×1 at 0.3473 0.8336 0.5603
Li ×1 at 0.8241 0.3636 0.5562
Li ×1 at 0.8293 0.8516 0.5562
Li ×1 at 0.1807 0.1522 0.0551
Li ×1 at 0.2063 0.6001 0.0582
Li ×1 at 0.6659 0.1540 0.0538
Mn ×1 at 0.3340 0.8378 0.2858
Mn ×1 at 0.8292 0.3419 0.2837
Mn ×1 at 0.8322 0.8359 0.2854
Mn ×1 at 0.1646 0.1663 0.7860
Mn ×1 at 0.1648 0.6615 0.7859
Mn ×1 at 0.6606 0.1671 0.7844
Fe ×1 at 0.6692 0.6502 0.0019
Fe ×1 at 0.3201 0.3550 0.5026
O ×1 at 0.9928 0.0136 0.1816
O ×1 at 0.9817 0.0315 0.6730
O ×1 at 0.3211 0.8075 0.9134
O ×1 at 0.5337 0.4869 0.1581
O ×1 at 0.8402 0.3039 0.9021
O ×1 at 0.6689 0.6658 0.3946
O ×1 at 0.5246 0.9526 0.1604
O ×1 at 0.9771 0.4906 0.1520
O ×1 at 0.1413 0.1950 0.4048
O ×1 at 0.8278 0.8423 0.8956
O ×1 at 0.0239 0.5150 0.6532
O ×1 at 0.4789 0.0445 0.6595
O ×1 at 0.3497 0.2962 0.9037
O ×1 at 0.1520 0.7050 0.4060
O ×1 at 0.4906 0.4823 0.6698
O ×1 at 0.6674 0.1962 0.4071
Volume 135.2 Å³ per formula unit, formation energy -2.023 eV/atom

## Relaxed crystal structures (±0.03 eV per atom)

### Li4Mn5Fe4O18
Space group P2_1/c (No. 14), 62 atoms in the conventional cell
Cell: a = 2.861 Å, b = 8.967 Å, c = 24.171 Å, β = 90.08 °
Li ×4; neighbours 5 O at 2.10–2.11 Å
Li ×4; neighbours 4 O at 1.93–2.42 Å
Mn ×2; neighbours 6 O at 1.88–1.92 Å
Mn ×4; neighbours 6 O at 1.84–1.97 Å
Mn ×4; neighbours 6 O at 1.89–1.92 Å
Fe ×4; neighbours 5 O at 1.93–1.98 Å
Fe ×4; neighbours 6 O at 1.95–2.10 Å
O ×4; neighbours 1 Mn at 1.88 Å, 2 Fe at 1.95 Å
O ×4; neighbours 2 Mn at 1.86 Å, 2 Li at 2.10 Å
O ×4; neighbours 3 Mn at 1.92–1.97 Å, 1 Li at 1.93 Å
O ×4; neighbours 1 Li at 1.93 Å, 3 Fe at 1.94 Å
O ×4; neighbours 2 Mn at 1.91 Å, 1 Fe at 1.93 Å, 1 Li at 2.42 Å
O ×4; neighbours 2 Mn at 1.92 Å, 2 Li at 2.10 Å, 1 Fe at 2.10 Å
O ×4; neighbours 1 Mn at 1.89 Å, 2 Fe at 1.98 Å, 1 Li at 1.99 Å
O ×4; neighbours 3 Mn at 1.89–1.96 Å
O ×4; neighbours 1 Mn at 1.84 Å, 2 Fe at 1.98 Å, 1 Li at 2.11 Å
Volume 310.1 Å³ per formula unit, formation energy -58.09 eV per formula unit

---

### Li5Mn3Fe2O10
Space group P-1 (No. 2), 20 atoms in the conventional cell
Cell: a = 5.091 Å, b = 5.139 Å, c = 7.669 Å, α = 103.99 °, β = 108.43 °, γ = 98.95 °
Li ×2; neighbours 6 O at 2.06–2.33 Å
Li ×2; neighbours 6 O at 2.01–2.34 Å
Li ×1; neighbours 6 O at 2.06–2.16 Å
Mn ×1; neighbours 6 O at 1.92–2.16 Å
Mn ×2; neighbours 6 O at 1.89–2.23 Å
Fe ×2; neighbours 6 O at 1.92–2.14 Å
O ×2; neighbours 3 Mn at 1.94–2.17 Å, 1 Fe at 2.07 Å, 2 Li at 2.09–2.22 Å
O ×2; neighbours 3 Mn at 1.97–2.23 Å, 1 Fe at 2.09 Å, 2 Li at 2.14–2.34 Å
O ×2; neighbours 2 Fe at 1.92–1.97 Å, 4 Li at 2.01–2.14 Å
O ×2; neighbours 2 Mn at 1.92–1.95 Å, 1 Fe at 2.14 Å, 3 Li at 2.15–2.33 Å
O ×2; neighbours 1 Mn at 1.89 Å, 1 Fe at 1.99 Å, 4 Li at 2.03–2.13 Å
Volume 178.7 Å³ per formula unit, formation energy -41.63 eV per formula unit

---

### Li3Mn3FeO8
Space group C2/m (No. 12), 30 atoms in the conventional cell
Cell: a = 10.014 Å, b = 5.865 Å, c = 5.995 Å, β = 126.41 °
Li ×4; neighbours 6 O at 2.04–2.27 Å
Li ×2; neighbours 6 O at 2.13–2.26 Å
Mn ×4; neighbours 6 O at 1.93–2.16 Å
Mn ×2; neighbours 6 O at 1.91–1.94 Å
Fe ×2; neighbours 6 O at 1.97–2.01 Å
O ×4; neighbours 3 Mn at 1.91–2.16 Å, 3 Li at 2.04–2.13 Å
O ×8; neighbours 2 Mn at 1.94 Å, 1 Fe at 2.01 Å, 2 Li at 2.10–2.26 Å
O ×4; neighbours 2 Mn at 1.93 Å, 1 Fe at 1.97 Å, 2 Li at 2.27 Å
Volume 141.7 Å³ per formula unit, formation energy -30.13 eV per formula unit

---

### Li4Mn5FeO12
Space group P1 (No. 1), 22 atoms in the conventional cell
Cell: a = 4.966 Å, b = 5.018 Å, c = 9.888 Å, α = 87.30 °, β = 81.26 °, γ = 61.51 °
Li ×1; neighbours 6 O at 2.07–2.34 Å
Li ×1; neighbours 6 O at 2.01–2.44 Å
Li ×1; neighbours 6 O at 2.00–2.34 Å
Li ×1; neighbours 6 O at 2.05–2.34 Å
Mn ×1; neighbours 6 O at 1.88–2.14 Å
Mn ×1; neighbours 6 O at 1.92–2.24 Å
Mn ×1; neighbours 6 O at 1.86–1.93 Å
Mn ×1; neighbours 6 O at 1.83–1.97 Å
Mn ×1; neighbours 6 O at 1.91–2.18 Å
Fe ×1; neighbours 6 O at 1.94–2.17 Å
O ×1; neighbours 2 Mn at 1.93–2.01 Å, 1 Fe at 1.96 Å, 2 Li at 2.10–2.34 Å
O ×1; neighbours 2 Mn at 1.91–1.93 Å, 2 Li at 2.13–2.23 Å, 1 Fe at 2.17 Å
O ×1; neighbours 3 Mn at 1.88–2.18 Å, 2 Li at 2.08–2.10 Å
O ×1; neighbours 3 Mn at 1.88–2.14 Å, 2 Li at 2.05–2.13 Å
O ×1; neighbours 3 Mn at 1.94–2.00 Å, 2 Li at 2.03–2.34 Å
O ×1; neighbours 3 Mn at 1.92–1.97 Å, 2 Li at 2.16–2.34 Å
O ×1; neighbours 3 Mn at 1.83–2.16 Å, 2 Li at 2.00–2.07 Å
O ×1; neighbours 2 Mn at 1.92–1.95 Å, 1 Fe at 1.99 Å, 2 Li at 2.09–2.44 Å
O ×1; neighbours 2 Mn at 1.90–2.24 Å, 1 Fe at 1.94 Å, 2 Li at 2.01–2.08 Å
O ×1; neighbours 2 Mn at 1.86–2.11 Å, 1 Fe at 2.05 Å, 2 Li at 2.07–2.17 Å
O ×1; neighbours 2 Mn at 1.92 Å, 2 Li at 2.07–2.19 Å, 1 Fe at 2.11 Å
O ×1; neighbours 3 Mn at 1.91–1.99 Å, 2 Li at 2.18 Å
Volume 214.0 Å³ per formula unit, formation energy -44.62 eV per formula unit

---

### Li5Mn2Fe3O10
Space group P-1 (No. 2), 40 atoms in the conventional cell
Cell: a = 5.029 Å, b = 5.112 Å, c = 14.045 Å, α = 87.50 °, β = 86.93 °, γ = 79.12 °
Li ×2; neighbours 6 O at 2.05–2.17 Å
Li ×2; neighbours 6 O at 2.03–2.21 Å
Li ×2; neighbours 6 O at 2.00–2.30 Å
Li ×2; neighbours 6 O at 1.99–2.39 Å
Li ×2; neighbours 6 O at 2.01–2.42 Å
Mn ×2; neighbours 6 O at 1.89–2.28 Å
Mn ×2; neighbours 6 O at 1.84–2.00 Å
Fe ×1; neighbours 6 O at 2.01–2.04 Å
Fe ×2; neighbours 6 O at 1.94–2.11 Å
Fe ×1; neighbours 6 O at 2.03–2.17 Å
Fe ×2; neighbours 6 O at 1.96–2.10 Å
O ×2; neighbours 3 Fe at 2.01–2.08 Å, 2 Li at 2.10–2.21 Å, 1 Mn at 2.28 Å
O ×2; neighbours 1 Mn at 2.00 Å, 3 Fe at 2.02–2.17 Å, 2 Li at 2.09–2.21 Å
O ×2; neighbours 1 Mn at 1.99 Å, 3 Fe at 2.03–2.11 Å, 2 Li at 2.30–2.39 Å
O ×2; neighbours 1 Mn at 1.99 Å, 3 Fe at 2.01–2.08 Å, 2 Li at 2.16–2.42 Å
O ×2; neighbours 2 Mn at 1.84–2.13 Å, 4 Li at 1.99–2.05 Å
O ×2; neighbours 2 Mn at 1.89–1.92 Å, 4 Li at 2.01–2.30 Å
O ×2; neighbours 1 Mn at 1.97 Å, 2 Fe at 2.00–2.03 Å, 3 Li at 2.10–2.19 Å
O ×2; neighbours 1 Mn at 1.99 Å, 2 Fe at 2.00 Å, 3 Li at 2.12–2.22 Å
O ×2; neighbours 1 Mn at 1.93 Å, 1 Fe at 1.94 Å, 4 Li at 1.99–2.17 Å
O ×2; neighbours 1 Mn at 1.90 Å, 1 Fe at 1.96 Å, 4 Li at 2.00–2.14 Å
Volume 176.9 Å³ per formula unit, formation energy -40.42 eV per formula unit

---

### Li4Mn3FeO8
Space group C2/m (No. 12), 32 atoms in the conventional cell
Cell: a = 10.494 Å, b = 5.670 Å, c = 5.751 Å, β = 122.63 °
Li ×2; neighbours 6 O at 2.06–2.32 Å
Li ×2; neighbours 6 O at 2.12–2.17 Å
Li ×4; neighbours 6 O at 2.10–2.19 Å
Mn ×2; neighbours 6 O at 1.92–2.26 Å
Mn ×4; neighbours 6 O at 1.92–2.24 Å
Fe ×2; neighbours 6 O at 1.99–2.11 Å
O ×4; neighbours 3 Mn at 1.92–2.26 Å, 3 Li at 2.12–2.17 Å
O ×4; neighbours 2 Mn at 1.94 Å, 3 Li at 2.10–2.32 Å, 1 Fe at 2.11 Å
O ×8; neighbours 2 Mn at 1.92–2.24 Å, 1 Fe at 1.99 Å, 3 Li at 2.06–2.19 Å
Volume 144.1 Å³ per formula unit, formation energy -34.07 eV per formula unit

---

### Li2Mn2FeO6
Space group P1 (No. 1), 33 atoms in the conventional cell
Cell: a = 6.471 Å, b = 6.505 Å, c = 8.499 Å, α = 70.80 °, β = 70.85 °, γ = 82.74 °
Li ×1; neighbours 6 O at 2.06–2.31 Å
Li ×1; neighbours 6 O at 2.05–2.30 Å
Li ×1; neighbours 6 O at 2.04–2.39 Å
Li ×1; neighbours 6 O at 2.03–2.27 Å
Li ×1; neighbours 6 O at 2.03–2.24 Å
Li ×1; neighbours 6 O at 2.00–2.24 Å
Mn ×1; neighbours 6 O at 1.86–1.97 Å
Mn ×1; neighbours 6 O at 1.88–2.23 Å, 1 Mn at 2.81 Å
Mn ×1; neighbours 6 O at 1.89–1.95 Å
Mn ×1; neighbours 6 O at 1.88–2.24 Å, 1 Mn at 2.81 Å
Mn ×1; neighbours 6 O at 1.89–2.21 Å
Mn ×1; neighbours 6 O at 1.88–1.94 Å
Fe ×1; neighbours 6 O at 1.99–2.07 Å
Fe ×1; neighbours 6 O at 1.97–2.06 Å
Fe ×1; neighbours 6 O at 1.97–2.04 Å
O ×1; neighbours 2 Mn at 1.88–2.21 Å, 1 Fe at 1.97 Å, 2 Li at 2.00–2.17 Å
O ×1; neighbours 2 Mn at 1.88–2.21 Å, 1 Fe at 1.99 Å, 2 Li at 2.04–2.10 Å
O ×1; neighbours 2 Mn at 1.90–1.94 Å, 1 Fe at 2.02 Å, 2 Li at 2.09–2.18 Å
O ×1; neighbours 1 Mn at 1.91 Å, 2 Fe at 1.99 Å, 2 Li at 2.09–2.27 Å
O ×1; neighbours 1 Mn at 1.88 Å, 2 Fe at 2.02–2.06 Å, 2 Li at 2.05–2.31 Å
O ×1; neighbours 3 Mn at 1.86–2.23 Å, 2 Li at 2.03–2.15 Å
O ×1; neighbours 1 Mn at 1.90 Å, 2 Fe at 2.02–2.04 Å, 2 Li at 2.06–2.30 Å
O ×1; neighbours 1 Mn at 1.94 Å, 2 Fe at 1.99 Å, 2 Li at 2.09–2.16 Å
O ×1; neighbours 2 Mn at 1.92 Å, 2 Li at 2.03–2.39 Å, 1 Fe at 2.07 Å
O ×1; neighbours 1 Mn at 1.90 Å, 2 Fe at 1.99–2.04 Å, 2 Li at 2.15–2.24 Å
O ×1; neighbours 3 Mn at 1.92–1.96 Å, 2 Li at 2.12–2.17 Å
O ×1; neighbours 3 Mn at 1.95–1.97 Å, 2 Li at 2.15–2.25 Å
O ×1; neighbours 1 Mn at 1.90 Å, 2 Fe at 2.01–2.06 Å, 2 Li at 2.09–2.24 Å
O ×1; neighbours 2 Mn at 1.89–2.23 Å, 1 Fe at 1.97 Å, 2 Li at 2.03–2.17 Å
O ×1; neighbours 2 Mn at 1.90–1.95 Å, 1 Fe at 2.04 Å, 2 Li at 2.08–2.18 Å
O ×1; neighbours 3 Mn at 1.92–1.94 Å, 2 Li at 2.17 Å
O ×1; neighbours 3 Mn at 1.89–2.24 Å, 2 Li at 2.07–2.14 Å
O ×1; neighbours 3 Mn at 1.87–2.18 Å, 2 Li at 2.04–2.16 Å
Volume 106.4 Å³ per formula unit, formation energy -21.99 eV per formula unit

---

### Li3Mn2FeO6
Space group P-1 (No. 2), 12 atoms in the conventional cell
Cell: a = 2.995 Å, b = 5.955 Å, c = 6.431 Å, α = 102.53 °, β = 103.02 °, γ = 94.65 °
Li ×1; neighbours 6 O at 2.04–2.31 Å
Li ×2; neighbours 6 O at 2.05–2.21 Å
Mn ×2; neighbours 6 O at 1.92–2.26 Å, 1 Mn at 2.81 Å
Fe ×1; neighbours 6 O at 1.98–2.08 Å
O ×2; neighbours 2 Mn at 1.92–2.21 Å, 1 Fe at 1.98 Å, 3 Li at 2.05–2.17 Å
O ×2; neighbours 3 Mn at 1.92–2.26 Å, 3 Li at 2.10–2.21 Å
O ×2; neighbours 1 Mn at 1.95 Å, 2 Fe at 2.02–2.08 Å, 3 Li at 2.04–2.31 Å
Volume 108.1 Å³ per formula unit, formation energy -25.34 eV per formula unit